Lowest-energy products of mixtures of solids, 0 K (calculated, machine-learned potential)

PuF4 + YbF3: no products of lower energy found
3 OsCl4 + 4 Nd -> 3 Os + 4 NdCl3   -3429 ± 40 kJ/mol
3 P2Se5 + Rh2Se3 -> 12 Se + 4 PSe + 2 RhPSe   -176 ± 100 kJ/mol
HgF2 + CaF2: no products of lower energy found
CCl4 + 2 Pt -> C + 2 PtCl2   -123 ± 13 kJ/mol
CoF2 + PdF4 -> CoF3 + PdF3   -52 ± 6 kJ/mol

* * *

2 PtF4 + 2 Pb = Pt + PbF2 + PbPtF6   -8.74 ± 0.2 eV
PmI3 + 3 Cs = Pm + 3 CsI   -4.60 ± 0.14 eV
5 Nd2Se3 + 8 PuSe2 = Nd10Se19 + 4 Pu2Se3   -1.16 ± 1.2 eV
CeI3 + PbI2: no products of lower energy found
6 HF + 2 Nd = 3 H2 + 2 NdF3   -15.59 ± 0.7 eV
HCl + CCl3: no products of lower energy found
3 TaCl5 + 5 La = 3 Ta + 5 LaCl3   -28.60 ± 0.5 eV
3 PbI2 + 2 La = 3 Pb + 2 LaI3   -8.52 ± 0.2 eV
Sb2Te3 + 2 IrTe2 = 5 Te + 2 IrSbTe   -0.44 ± 0.4 eV
PaCl5 + NdCl3: no products of lower energy found

* * *

TmI3 + PtI4: no products of lower energy found
Pm2Se3 + Nd2Se3: no products of lower energy found
Tm2Se3 + ZnSe: no products of lower energy found
SiI4 + EuI2: no products of lower energy found
Na2O + CaO: no products of lower energy found
Pm2Se3 + Cd: no products of lower energy found
Al2Te3 + Ga2Te3: no products of lower energy found
Lu2Se3 + ZnSe: no products of lower energy found
ReSe2 + W ⟶ Re + WSe2   -0.56 ± 0.15 eV
BaSe + ThSe2: no products of lower energy found